Relaxed crystal structures (calculated, ±0.7 kcal/mol per atom)

### Bi7V2O15
Space group C2/c (No. 15), 384 atoms in the conventional cell
Cell: a = 19.733 Å, b = 11.542 Å, c = 27.263 Å, β = 110.73 °
V ×8; neighbours 4 O at 1.67–1.75 Å
V ×8; neighbours 4 O at 1.70–1.82 Å
V ×8; neighbours 4 O at 1.72–1.85 Å
V ×8; neighbours 4 O at 1.69–1.76 Å
Bi ×8; neighbours 7 O at 2.11–2.90 Å
Bi ×8; neighbours 5 O at 2.09–2.51 Å
Bi ×8; neighbours 5 O at 2.20–2.53 Å
Bi ×8; neighbours 5 O at 2.14–2.53 Å
Bi ×8; neighbours 7 O at 2.17–2.77 Å
Bi ×8; neighbours 5 O at 2.13–2.68 Å
Bi ×8; neighbours 4 O at 2.07–2.36 Å
Bi ×8; neighbours 6 O at 2.09–2.92 Å
Bi ×8; neighbours 7 O at 2.24–2.84 Å
Bi ×8; neighbours 5 O at 2.13–2.40 Å
Bi ×8; neighbours 5 O at 2.08–2.55 Å
Bi ×8; neighbours 6 O at 2.22–2.89 Å
Bi ×8; neighbours 7 O at 2.13–2.90 Å
Bi ×8; neighbours 5 O at 2.11–2.38 Å
O ×8; neighbours 4 Bi at 2.07–2.63 Å
O ×8; neighbours 3 Bi at 2.14–2.22 Å
O ×8; neighbours 3 Bi at 2.11–2.43 Å
O ×8; neighbours 1 V at 1.69 Å, 1 Bi at 2.40 Å
O ×8; neighbours 1 V at 1.72 Å, 2 Bi at 2.35–2.90 Å
O ×8; neighbours 1 V at 1.85 Å, 2 Bi at 2.26–2.38 Å
O ×8; neighbours 1 V at 1.70 Å, 2 Bi at 2.65–2.89 Å
O ×8; neighbours 3 Bi at 2.08–2.38 Å
O ×8; neighbours 4 Bi at 2.19–2.90 Å
O ×8; neighbours 1 V at 1.70 Å, 1 Bi at 2.44 Å
O ×8; neighbours 4 Bi at 2.13–2.42 Å
O ×8; neighbours 1 V at 1.74 Å, 2 Bi at 2.39–2.53 Å
O ×8; neighbours 4 Bi at 2.10–2.84 Å
O ×8; neighbours 1 V at 1.80 Å, 2 Bi at 2.36 Å
O ×8; neighbours 1 V at 1.82 Å, 2 Bi at 2.30–2.37 Å
O ×8; neighbours 4 Bi at 2.13–2.74 Å
O ×8; neighbours 1 V at 1.75 Å, 2 Bi at 2.28–2.89 Å
O ×8; neighbours 1 V at 1.82 Å, 2 Bi at 2.26–2.36 Å
O ×8; neighbours 1 V at 1.76 Å, 2 Bi at 2.30–2.79 Å
O ×8; neighbours 1 V at 1.83 Å, 2 Bi at 2.28–2.37 Å
O ×8; neighbours 1 V at 1.72 Å, 2 Bi at 2.55–2.92 Å
O ×8; neighbours 4 Bi at 2.09–2.68 Å
O ×8; neighbours 1 V at 1.67 Å, 1 Bi at 2.47 Å
O ×8; neighbours 4 Bi at 2.22–2.42 Å
O ×8; neighbours 4 Bi at 2.17–2.53 Å
O ×8; neighbours 1 V at 1.72 Å, 2 Bi at 2.42–2.77 Å
O ×8; neighbours 3 Bi at 2.14–2.24 Å
O ×8; neighbours 1 V at 1.72 Å, 2 Bi at 2.51–2.67 Å
O ×8; neighbours 3 Bi at 2.13–2.29 Å
O ×8; neighbours 3 Bi at 2.09–2.45 Å
Volume 363.0 Å³ per formula unit, formation energy -856 kcal/mol

---

### BiVO4
Space group C2/m (No. 12), 24 atoms in the conventional cell
Cell: a = 8.038 Å, b = 8.185 Å, c = 5.282 Å, β = 109.66 °
V ×4; neighbours 4 O at 1.65–1.83 Å
Bi ×4; neighbours 8 O at 2.24–2.70 Å
O ×8; neighbours 1 V at 1.72 Å, 2 Bi at 2.38–2.58 Å
O ×4; neighbours 1 V at 1.83 Å, 2 Bi at 2.24 Å
O ×4; neighbours 1 V at 1.65 Å, 2 Bi at 2.70 Å
Volume 81.8 Å³ per formula unit, formation energy -266 kcal/mol

---

### Bi23V4O44
Space group P1 (No. 1), 71 atoms in the conventional cell
Cell: a = 11.542 Å, b = 11.589 Å, c = 11.718 Å, α = 60.49 °, β = 61.43 °, γ = 60.58 °
V: neighbours 4 to 5 O at 1.66–2.05 Å
Bi: neighbours 4 to 7 O at 2.03–2.91 Å
O: neighbours 1 to 4 Bi at 2.03–2.91 Å, 0 to 2 V at 1.66–2.05 Å, 0 to 1 O at 1.50 Å
Volume 1129.1 Å³ per formula unit, formation energy -2215 kcal/mol

---

### BiVO5
Space group Pbca (No. 61), 56 atoms in the conventional cell
Cell: a = 4.959 Å, b = 14.575 Å, c = 9.752 Å
V ×8; neighbours 6 O at 1.69–2.07 Å
Bi ×8; neighbours 7 O at 2.03–2.34 Å
O ×8; neighbours 2 V at 2.02–2.07 Å, 2 Bi at 2.24–2.34 Å
O ×8; neighbours 1 V at 1.69 Å, 1 Bi at 2.27 Å
O ×8; neighbours 2 Bi at 2.03–2.07 Å
O ×8; neighbours 2 V at 1.72–1.89 Å
O ×8; neighbours 1 V at 2.03 Å, 2 Bi at 2.12 Å
Volume 88.1 Å³ per formula unit, formation energy -229 kcal/mol